Relaxed crystal structure (computed, machine-learned potential, ±1.2 kcal/mol per atom)

### V3Ru
Space group Fm-3m (No. 225), 16 atoms in the conventional cell
Cell: a = 5.972 Å
V ×8 at 0.7500 0.2500 0.7500
V ×4 at 0.0000 0.5000 0.0000
Ru ×4 at 0.0000 0.0000 0.0000
Volume 53.2 Å³ per formula unit, formation energy -28 kcal/mol

Relaxed crystal structure (±0.05 eV/atom)

### V2WRu
Space group Imm2 (No. 44), 8 atoms in the conventional cell
Cell: a = 3.019 Å, b = 4.281 Å, c = 8.624 Å
V ×2; neighbours 6 V at 2.60–3.07 Å, 4 W at 2.62 Å, 4 Ru at 2.64–3.03 Å
V ×2; neighbours 6 V at 2.60–3.07 Å, 4 Ru at 2.62 Å, 4 W at 2.63–3.04 Å
Ru ×2; neighbours 8 V at 2.62–3.03 Å, 4 W at 2.66–3.01 Å, 2 Ru at 3.02 Å
W ×2; neighbours 8 V at 2.62–3.04 Å, 4 Ru at 2.66–3.01 Å, 2 W at 3.02 Å
Volume 55.7 Å³ per formula unit, formation energy -0.200 eV/atom